# TmTGe in Pnma (No. 62): T = Co, Rh and Ir (calculated, machine-learned potential, ±0.05 eV/atom)

compound,a (Å),b (Å),c (Å),volume per formula unit (Å³),T–Ge distance (Å),formation energy from the elements (eV/atom)
TmCoGe,6.772,4.160,7.156,50.4,2.43,−0.764
TmRhGe,6.787,4.230,7.455,53.5,2.51,−1.057
TmIrGe,6.729,4.210,7.545,53.4,2.52,−1.016